Crystal structures (computed, machine-learned potential, ±0.05 eV/atom)

### Mg6LaBO8
Space group P1 (No. 1), 16 atoms in the conventional cell
Cell: a = 4.119 Å, b = 4.206 Å, c = 10.129 Å, α = 84.82 °, β = 88.93 °, γ = 89.14 °
La ×1 at 0.9531 0.0760 0.9925; neighbours 6 O at 2.29–2.90 Å, 1 B at 2.71 Å
Mg ×1 at 0.0038 0.0038 0.4950; neighbours 6 O at 2.06–2.31 Å
Mg ×1 at 0.5068 0.5011 0.4973; neighbours 6 O at 2.03–2.10 Å
Mg ×1 at 0.5098 0.0488 0.2954; neighbours 5 O at 2.06–2.10 Å
Mg ×1 at 0.4943 0.9430 0.7208; neighbours 6 O at 2.06–2.22 Å
Mg ×1 at 0.0181 0.5454 0.2795; neighbours 6 O at 2.06–2.19 Å
Mg ×1 at 0.9987 0.4660 0.6935; neighbours 5 O at 1.98–2.14 Å
B ×1 at 0.4010 0.5318 0.0138; neighbours 2 O at 1.38–1.42 Å, 1 La at 2.71 Å
O ×1 at 0.0094 0.0446 0.2785; neighbours 5 Mg at 2.06–2.18 Å, 1 La at 2.90 Å
O ×1 at 0.9946 0.9634 0.7239; neighbours 5 Mg at 2.06–2.31 Å, 1 La at 2.80 Å
O ×1 at 0.5190 0.5488 0.2959; neighbours 5 Mg at 2.03–2.10 Å
O ×1 at 0.4981 0.4501 0.7040; neighbours 5 Mg at 2.06–2.12 Å
O ×1 at 0.4879 0.8035 0.9345; neighbours 1 B at 1.38 Å, 1 Mg at 2.19 Å, 2 La at 2.36–2.55 Å
O ×1 at 0.5036 0.0001 0.5009; neighbours 6 Mg at 2.06–2.22 Å
O ×1 at 0.0946 0.5703 0.0776; neighbours 1 B at 1.42 Å, 1 Mg at 2.06 Å, 2 La at 2.29–2.41 Å
O ×1 at 0.0070 0.5032 0.4968; neighbours 6 Mg at 1.98–2.19 Å
Volume 174.7 Å³ per formula unit, formation energy -2.822 eV/atom

### Mg6LaBO8
Space group Cm (No. 8), 32 atoms in the conventional cell
Cell: a = 5.787 Å, b = 5.775 Å, c = 11.162 Å, β = 90.10 °
La ×2 at 0.9964 0.0000 0.9658; neighbours 5 O at 2.49–2.66 Å
Mg ×2 at 0.4955 0.0000 0.0827; neighbours 5 O at 2.05–2.27 Å
Mg ×2 at 0.5098 0.0000 0.4806; neighbours 6 O at 1.95–2.17 Å
Mg ×4 at 0.2495 0.2476 0.6978; neighbours 4 O at 2.07–2.11 Å
Mg ×4 at 0.7523 0.7569 0.2688; neighbours 6 O at 1.95–2.27 Å
B ×2 at 0.1086 0.0000 0.4277; neighbours 3 O at 1.37–1.40 Å
O ×2 at 0.9985 0.0000 0.7278; neighbours 4 Mg at 2.07 Å, 1 La at 2.66 Å
O ×2 at 0.9953 0.0000 0.3166; neighbours 1 B at 1.40 Å, 4 Mg at 2.06–2.17 Å
O ×2 at 0.5047 0.0000 0.6551; neighbours 5 Mg at 1.95–2.11 Å
O ×2 at 0.4968 0.0000 0.2858; neighbours 6 Mg at 2.05–2.27 Å
O ×4 at 0.7468 0.7510 0.0937; neighbours 3 Mg at 1.95–2.05 Å, 2 La at 2.49 Å
O ×4 at 0.6977 0.7045 0.4683; neighbours 1 B at 1.37 Å, 3 Mg at 2.03–2.27 Å
Volume 186.5 Å³ per formula unit, formation energy -2.813 eV/atom

### LaMoBO6
Space group P2_1/c (No. 14), 72 atoms in the conventional cell
Cell: a = 10.260 Å, b = 4.126 Å, c = 23.795 Å, β = 115.34 °
La ×4 at 0.6690 0.7529 0.7360; neighbours 10 O at 2.44–3.01 Å
La ×4 at 0.8304 0.2212 0.5142; neighbours 10 O at 2.44–3.01 Å
B ×4 at 0.1926 0.1639 0.0952; neighbours 3 O at 1.32–1.39 Å
B ×4 at 0.3061 0.8356 0.6542; neighbours 3 O at 1.33–1.39 Å
Mo ×4 at 0.4668 0.8299 0.9101; neighbours 5 O at 1.75–2.39 Å
Mo ×4 at 0.0340 0.3088 0.8395; neighbours 5 O at 1.75–2.39 Å
O ×4 at 0.1008 0.2776 0.4222; neighbours 1 Mo at 1.82 Å, 2 La at 2.47 Å
O ×4 at 0.6503 0.2474 0.5558; neighbours 1 Mo at 1.75 Å, 1 La at 2.44 Å
O ×4 at 0.7322 0.6619 0.8506; neighbours 2 B at 1.39 Å, 1 La at 2.55 Å
O ×4 at 0.8487 0.2221 0.7907; neighbours 1 Mo at 1.79 Å, 2 La at 2.60–2.80 Å
O ×4 at 0.3481 0.2437 0.5405; neighbours 1 Mo at 1.79 Å, 2 La at 2.59–2.81 Å
O ×4 at 0.4094 0.7345 0.7076; neighbours 1 B at 1.33 Å, 3 La at 2.45–2.82 Å
O ×4 at 0.4003 0.7437 0.8274; neighbours 1 Mo at 1.82 Å, 2 La at 2.44–2.51 Å
O ×4 at 0.4698 0.2477 0.4038; neighbours 2 Mo at 1.75–2.39 Å, 1 La at 3.01 Å
O ×4 at 0.9107 0.7681 0.4578; neighbours 1 B at 1.32 Å, 3 La at 2.45–2.92 Å
O ×4 at 0.8486 0.7245 0.6944; neighbours 1 Mo at 1.75 Å, 1 La at 2.44 Å
O ×4 at 0.9683 0.2692 0.1541; neighbours 2 Mo at 1.75–2.39 Å, 1 La at 3.01 Å
O ×4 at 0.2307 0.6621 0.6000; neighbours 2 B at 1.38 Å, 1 La at 2.56 Å
Volume 113.8 Å³ per formula unit, formation energy -2.820 eV/atom

### LaBN2
Space group P-1 (No. 2), 24 atoms in the conventional cell
Cell: a = 6.574 Å, b = 6.848 Å, c = 7.791 Å, α = 106.00 °, β = 90.58 °, γ = 115.52 °
La ×2 at 0.5387 0.7853 0.0606; neighbours 9 N at 2.54–2.94 Å
La ×2 at 0.4706 0.2195 0.4215; neighbours 8 N at 2.39–2.83 Å
La ×2 at 0.9433 0.6678 0.2987; neighbours 9 N at 2.46–3.21 Å
B ×2 at 0.8998 0.2101 0.3271; neighbours 3 N at 1.45–1.49 Å
B ×2 at 0.1006 0.7779 0.9844; neighbours 3 N at 1.44–1.49 Å
B ×2 at 0.2662 0.4211 0.2264; neighbours 3 N at 1.45–1.48 Å
N ×2 at 0.1476 0.3631 0.0442; neighbours 2 B at 1.47 Å, 4 La at 2.66–3.21 Å
N ×2 at 0.2277 0.7808 0.8271; neighbours 2 B at 1.49 Å, 4 La at 2.56–2.79 Å
N ×2 at 0.7678 0.0499 0.4188; neighbours 1 B at 1.45 Å, 5 La at 2.49–3.21 Å
N ×2 at 0.4866 0.4824 0.7479; neighbours 1 B at 1.45 Å, 5 La at 2.54–2.65 Å
N ×2 at 0.7623 0.0850 0.8419; neighbours 1 B at 1.44 Å, 4 La at 2.39–2.94 Å
N ×2 at 0.1453 0.3726 0.3807; neighbours 2 B at 1.48 Å, 4 La at 2.63–3.04 Å
Volume 50.2 Å³ per formula unit, formation energy -1.462 eV/atom

### La4B2N5
Space group C2/m (No. 12), 22 atoms in the conventional cell
Cell: a = 12.609 Å, b = 3.657 Å, c = 9.160 Å, β = 129.59 °
La ×4 at 0.1884 0.0000 0.6151; neighbours 7 N at 2.47–2.73 Å
La ×4 at 0.9242 0.5000 0.1568; neighbours 6 N at 2.52–2.64 Å
B ×4 at 0.5885 0.5000 0.1097; neighbours 2 N at 1.48 Å, 1 B at 1.82 Å
N ×4 at 0.1174 0.0000 0.2939; neighbours 1 B at 1.48 Å, 5 La at 2.47–2.73 Å
N ×4 at 0.7009 0.5000 0.1002; neighbours 1 B at 1.48 Å, 5 La at 2.52–2.73 Å
N ×2 at 0.0000 0.5000 0.5000; neighbours 6 La at 2.63 Å
Volume 162.8 Å³ per formula unit, formation energy -1.419 eV/atom

### La5B2N6
Space group C2/m (No. 12), 26 atoms in the conventional cell
Cell: a = 12.544 Å, b = 3.676 Å, c = 9.018 Å, β = 105.64 °
La ×4 at 0.8754 0.5000 0.6268; neighbours 6 N at 2.48–2.76 Å
La ×4 at 0.6915 0.0000 0.8175; neighbours 7 N at 2.54–2.77 Å
La ×2 at 0.5000 0.5000 0.0000; neighbours 6 N at 2.48–2.64 Å
B ×4 at 0.9453 0.0000 0.4112; neighbours 2 N at 1.47 Å, 1 B at 1.81 Å
N ×4 at 0.9734 0.0000 0.2630; neighbours 1 B at 1.47 Å, 5 La at 2.48–2.72 Å
N ×4 at 0.6562 0.0000 0.0814; neighbours 6 La at 2.54–2.76 Å
N ×4 at 0.6710 0.5000 0.5820; neighbours 1 B at 1.48 Å, 5 La at 2.48–2.77 Å
Volume 200.2 Å³ per formula unit, formation energy -1.425 eV/atom

### Ni2La3B2N3
Space group I4/mmm (No. 139), 20 atoms in the conventional cell
Cell: a = 3.713 Å, c = 20.396 Å
La ×4 at 0.5000 0.5000 0.1286; neighbours 5 N at 2.62 Å, 4 Ni at 3.09 Å
La ×2 at 0.5000 0.5000 0.5000; neighbours 6 N at 2.55–2.63 Å
Ni ×4 at 0.0000 0.5000 0.2500; neighbours 4 B at 2.16 Å, 4 Ni at 2.63 Å, 4 La at 3.09 Å
B ×4 at 0.5000 0.5000 0.3044; neighbours 1 N at 1.44 Å, 4 Ni at 2.16 Å
N ×4 at 0.5000 0.5000 0.3750; neighbours 1 B at 1.44 Å, 5 La at 2.55–2.63 Å
N ×2 at 0.0000 0.0000 0.5000; neighbours 6 La at 2.62 Å
Volume 140.6 Å³ per formula unit, formation energy -1.064 eV/atom

### La4Ni12B7
Space group Cm (No. 8), 46 atoms in the conventional cell
Cell: a = 10.970 Å, b = 5.257 Å, c = 10.487 Å, β = 90.51 °
La ×2 at 0.3334 0.0000 0.0775; neighbours 13 Ni at 2.80–3.88 Å, 6 B at 2.87–3.15 Å, 4 La at 3.70–4.37 Å
La ×2 at 0.3491 0.5000 0.5947; neighbours 4 B at 2.76–3.05 Å, 14 Ni at 2.96–3.66 Å, 4 La at 3.54–3.99 Å
La ×2 at 0.1485 0.0000 0.3983; neighbours 4 B at 2.87–3.43 Å, 13 Ni at 2.90–3.62 Å, 4 La at 3.89–3.99 Å
La ×2 at 0.1844 0.5000 0.8832; neighbours 6 B at 2.64–3.22 Å, 11 Ni at 2.86–3.41 Å, 4 La at 3.54–4.37 Å
Ni ×4 at 0.0831 0.2520 0.1400; neighbours 3 B at 2.10–2.26 Å, 5 Ni at 2.57–2.97 Å, 4 La at 3.09–3.20 Å
Ni ×4 at 0.1083 0.7643 0.6572; neighbours 2 B at 2.02–2.05 Å, 5 Ni at 2.37–2.78 Å, 4 La at 2.86–3.17 Å
Ni ×4 at 0.4037 0.2349 0.3504; neighbours 3 B at 1.99–2.20 Å, 5 Ni at 2.47–2.97 Å, 4 La at 2.98–3.20 Å
Ni ×4 at 0.4559 0.7454 0.8348; neighbours 3 B at 2.18–2.29 Å, 5 Ni at 2.50–2.68 Å, 4 La at 2.88–3.29 Å
Ni ×2 at 0.2194 0.5000 0.3073; neighbours 3 B at 1.90–2.09 Å, 5 Ni at 2.49–2.64 Å, 5 La at 2.90–3.79 Å
Ni ×2 at 0.2924 0.0000 0.7100; neighbours 3 B at 2.01–2.22 Å, 4 Ni at 2.43–2.58 Å, 6 La at 2.96–3.88 Å
Ni ×2 at 0.4090 0.5000 0.0331; neighbours 3 B at 1.93–2.10 Å, 4 Ni at 2.50–2.57 Å, 3 La at 2.80–2.91 Å
Ni ×2 at 0.0535 0.5000 0.4823; neighbours 3 B at 1.92–2.17 Å, 5 Ni at 2.37–2.60 Å, 5 La at 2.96–3.66 Å
B ×2 at 0.0386 0.5000 0.2901; neighbours 6 Ni at 1.99–2.10 Å, 3 La at 3.10–3.15 Å
B ×2 at 0.1144 0.0000 0.8098; neighbours 1 B at 1.69 Å, 5 Ni at 2.02–2.22 Å, 2 La at 2.84 Å
B ×2 at 0.3879 0.5000 0.2152; neighbours 1 B at 1.85 Å, 4 Ni at 1.93–2.09 Å, 3 La at 3.06–3.43 Å
B ×2 at 0.4714 0.0000 0.6701; neighbours 1 B at 1.82 Å, 6 Ni at 2.01–2.19 Å, 3 La at 3.05–3.22 Å
B ×2 at 0.0751 0.0000 0.9656; neighbours 1 B at 1.69 Å, 5 Ni at 1.96–2.29 Å, 3 La at 3.02–3.06 Å
B ×2 at 0.2410 0.5000 0.1281; neighbours 1 B at 1.85 Å, 4 Ni at 1.90–2.17 Å, 3 La at 2.64–2.87 Å
B ×2 at 0.3827 0.0000 0.5223; neighbours 1 B at 1.82 Å, 4 Ni at 1.92–2.21 Å, 3 La at 2.76–2.87 Å
Volume 302.3 Å³ per formula unit, formation energy -0.328 eV/atom